Crystal structure (computed, ±1.2 kcal/mol per atom)

FeH4PO6
Space group P2_1/c (No. 14), 48 atoms in the conventional cell
Cell: a = 5.240 Å, b = 9.955 Å, c = 9.868 Å, β = 119.53 °
Fe ×4 at 0.6238 0.8250 0.7092; neighbours 6 O at 1.96–2.04 Å
P ×4 at 0.7628 0.1434 0.6732; neighbours 4 O at 1.53 Å
H ×4 at 0.8630 0.4405 0.7960; neighbours 1 O at 0.98 Å
H ×4 at 0.1569 0.3439 0.4815; neighbours 1 O at 0.97 Å
H ×4 at 0.5929 0.5370 0.7467; neighbours 1 O at 0.99 Å
H ×4 at 0.9088 0.3183 0.5222; neighbours 1 O at 0.98 Å
O ×4 at 0.9322 0.7035 0.7185; neighbours 1 P at 1.54 Å, 1 Fe at 1.98 Å
O ×4 at 0.7862 0.9903 0.6636; neighbours 1 P at 1.54 Å, 1 Fe at 2.00 Å
O ×4 at 0.4382 0.6731 0.7583; neighbours 1 P at 1.53 Å, 1 Fe at 1.98 Å
O ×4 at 0.3576 0.7917 0.4878; neighbours 1 P at 1.53 Å, 1 Fe at 1.96 Å
O ×4 at 0.1005 0.3610 0.5604; neighbours 2 H at 0.97 Å, 1 Fe at 2.04 Å
O ×4 at 0.3500 0.9421 0.7486; neighbours 2 H at 0.98 Å, 1 Fe at 2.03 Å
Volume 112.0 Å³ per formula unit, formation energy -467 kcal/mol


Crystal structures

### FeH6P3O12
Space group R-3c (No. 167), 132 atoms in the conventional cell
Cell: a = 9.030 Å, c = 22.528 Å
Fe ×6 at 0.3333 0.6667 0.1667; neighbours 6 O at 2.00 Å
P ×18 at 0.1196 0.7863 0.0833; neighbours 4 O at 1.50–1.57 Å
H ×36 at 0.2638 0.1408 0.1149; neighbours 1 O at 0.97 Å
O ×36 at 0.9730 0.7280 0.1304; neighbours 1 H at 0.97 Å, 1 P at 1.57 Å
O ×36 at 0.3890 0.5213 0.2185; neighbours 1 P at 1.50 Å, 1 Fe at 2.00 Å
Volume 265.1 Å³ per formula unit, formation energy -930 kcal/mol

---

### PbFe3H6PSO14
Space group R3m (No. 160), 78 atoms in the conventional cell
Cell: a = 7.255 Å, c = 16.641 Å
Fe ×9 at 0.1692 0.8308 0.8391; neighbours 6 O at 1.95–2.10 Å
P ×3 at 0.3333 0.6667 0.9833; neighbours 4 O at 1.52–1.55 Å
H ×9 at 0.0633 0.5316 0.2253; neighbours 1 O at 0.98 Å
H ×9 at 0.6000 0.8000 0.1111; neighbours 1 O at 0.99 Å
Pb ×3 at 0.3333 0.6667 0.6696; neighbours 12 O at 2.66–2.92 Å
S ×3 at 0.3333 0.6667 0.3577; neighbours 4 O at 1.46 Å
O ×3 at 0.3333 0.6667 0.2697; neighbours 1 S at 1.46 Å
O ×3 at 0.3333 0.6667 0.0744; neighbours 1 P at 1.52 Å
O ×9 at 0.1117 0.5558 0.3874; neighbours 1 S at 1.48 Å, 1 Fe at 2.10 Å, 1 Pb at 2.92 Å
O ×9 at 0.5635 0.7817 0.9503; neighbours 1 P at 1.55 Å, 1 Fe at 1.95 Å, 1 Pb at 2.88 Å
O ×9 at 0.9193 0.4596 0.2032; neighbours 1 H at 0.98 Å, 2 Fe at 1.98 Å, 1 Pb at 2.72 Å
O ×9 at 0.7482 0.8741 0.1312; neighbours 1 H at 0.99 Å, 2 Fe at 1.99 Å, 1 Pb at 2.66 Å
Volume 252.9 Å³ per formula unit, formation energy -972 kcal/mol

---

### RbFeH2P2O8
Space group R-3c (No. 167), 252 atoms in the conventional cell
Cell: a = 8.127 Å, c = 52.604 Å
Rb ×6 at 0.0000 0.0000 0.7500; neighbours 12 O at 2.99–3.23 Å
Rb ×12 at 0.0000 0.0000 0.8337; neighbours 12 O at 2.93–3.50 Å
Fe ×12 at 0.6667 0.3333 0.7473; neighbours 6 O at 1.98–2.02 Å
Fe ×6 at 0.6667 0.3333 0.8333; neighbours 6 O at 1.99 Å
P ×36 at 0.9713 0.5918 0.7872; neighbours 4 O at 1.50–1.60 Å
H ×36 at 0.6426 0.7745 0.7869; neighbours 1 O at 1.00 Å
O ×36 at 0.8963 0.4986 0.8126; neighbours 1 P at 1.50 Å, 1 Fe at 1.99 Å, 1 Rb at 3.28 Å
O ×36 at 0.8195 0.5639 0.7681; neighbours 1 P at 1.52 Å, 1 Fe at 1.98 Å, 1 Rb at 3.23 Å
O ×36 at 0.0915 0.8152 0.7925; neighbours 1 H at 1.00 Å, 1 P at 1.60 Å, 3 Rb at 2.93–3.50 Å
O ×36 at 0.5766 0.4644 0.7231; neighbours 1 P at 1.53 Å, 1 Fe at 2.02 Å, 1 Rb at 3.34 Å
Volume 167.2 Å³ per formula unit, formation energy -696 kcal/mol

---

### SrFe3HP4O16
Space group P2_1/c (No. 14), 100 atoms in the conventional cell
Cell: a = 8.460 Å, b = 7.269 Å, c = 19.429 Å, β = 94.96 °
Sr ×4 at 0.2015 0.0633 0.5624; neighbours 10 O at 2.47–3.37 Å
Fe ×4 at 0.7819 0.4355 0.4180; neighbours 5 O at 1.91–2.05 Å
Fe ×4 at 0.7293 0.9952 0.2137; neighbours 6 O at 1.86–2.23 Å
Fe ×4 at 0.2643 0.8967 0.3087; neighbours 6 O at 1.91–2.13 Å
P ×4 at 0.4477 0.2061 0.3992; neighbours 4 O at 1.51–1.59 Å
P ×4 at 0.6152 0.6845 0.3108; neighbours 4 O at 1.52–1.55 Å
P ×4 at 0.9849 0.2064 0.3182; neighbours 4 O at 1.50–1.54 Å
P ×4 at 0.8864 0.3186 0.5688; neighbours 4 O at 1.51–1.56 Å
H ×4 at 0.2888 0.3619 0.4615; neighbours 1 O at 0.99 Å
O ×4 at 0.9458 0.6198 0.4041; neighbours 1 P at 1.54 Å, 1 Fe at 1.96 Å, 1 Sr at 2.72 Å
O ×4 at 0.8129 0.4634 0.5162; neighbours 1 P at 1.56 Å, 1 Fe at 1.91 Å
O ×4 at 0.9015 0.2337 0.3851; neighbours 1 P at 1.54 Å, 1 Fe at 1.92 Å, 1 Sr at 2.57 Å
O ×4 at 0.6377 0.6345 0.3885; neighbours 1 P at 1.55 Å, 1 Fe at 1.95 Å, 1 Sr at 2.71 Å
O ×4 at 0.6189 0.2311 0.4292; neighbours 1 P at 1.52 Å, 1 Fe at 2.05 Å, 1 Sr at 2.62 Å
O ×4 at 0.8541 0.2005 0.2578; neighbours 1 P at 1.54 Å, 2 Fe at 1.98–2.12 Å
O ×4 at 0.7766 0.1867 0.1279; neighbours 1 P at 1.54 Å, 2 Fe at 2.01–2.23 Å
O ×4 at 0.5626 0.1977 0.2136; neighbours 1 P at 1.54 Å, 2 Fe at 2.04–2.13 Å
O ×4 at 0.5893 0.8456 0.1572; neighbours 1 P at 1.51 Å, 1 Fe at 1.89 Å
O ×4 at 0.9101 0.8680 0.1923; neighbours 1 P at 1.50 Å, 1 Fe at 1.86 Å
O ×4 at 0.6933 0.8736 0.3023; neighbours 1 P at 1.54 Å, 1 Fe at 1.98 Å, 1 Sr at 2.74 Å
O ×4 at 0.3055 0.0342 0.2281; neighbours 1 P at 1.52 Å, 1 Fe at 1.91 Å
O ×4 at 0.4200 0.0085 0.3761; neighbours 1 P at 1.52 Å, 1 Fe at 1.95 Å, 1 Sr at 3.36 Å
O ×4 at 0.0712 0.0233 0.3251; neighbours 1 P at 1.52 Å, 1 Fe at 1.93 Å, 1 Sr at 3.37 Å
O ×4 at 0.3325 0.2356 0.4585; neighbours 1 H at 0.99 Å, 1 P at 1.59 Å, 1 Sr at 2.70 Å
O ×4 at 0.9023 0.1346 0.5343; neighbours 1 P at 1.51 Å, 2 Sr at 2.47–2.59 Å
Volume 297.6 Å³ per formula unit, formation energy -1367 kcal/mol